Crystal structures (computed, ±3 kJ/mol per atom)

BaMgZnV2O8
Space group Iba2 (No. 45), 104 atoms in the conventional cell
Cell: a = 8.421 Å, b = 12.395 Å, c = 12.390 Å
Ba ×8 at 0.1249 0.7499 0.6262; neighbours 12 O at 2.74–3.10 Å
Mg ×8 at 0.1257 0.0817 0.4559; neighbours 6 O at 2.04–2.14 Å
V ×4 at 0.0000 0.5000 0.0443; neighbours 4 O at 1.70–1.74 Å
V ×4 at 0.5000 0.5000 0.7053; neighbours 4 O at 1.69–1.74 Å
V ×8 at 0.7488 0.6693 0.3756; neighbours 4 O at 1.70–1.74 Å
Zn ×8 at 0.1245 0.4185 0.7930; neighbours 6 O at 2.05–2.16 Å
O ×8 at 0.9026 0.4120 0.1258; neighbours 1 V at 1.70 Å, 1 Zn at 2.09 Å, 2 Ba at 2.74–3.08 Å
O ×8 at 0.4027 0.5871 0.6232; neighbours 1 V at 1.69 Å, 1 Mg at 2.09 Å, 2 Ba at 2.75–3.09 Å
O ×8 at 0.8456 0.7519 0.4627; neighbours 1 V at 1.70 Å, 1 Mg at 2.08 Å, 2 Ba at 2.75–3.10 Å
O ×8 at 0.8489 0.2504 0.2874; neighbours 1 V at 1.70 Å, 1 Zn at 2.10 Å, 2 Ba at 2.75–3.06 Å
O ×8 at 0.6328 0.9259 0.4669; neighbours 1 V at 1.74 Å, 1 Mg at 2.04 Å, 1 Zn at 2.16 Å, 1 Ba at 2.94 Å
O ×8 at 0.6320 0.5745 0.7837; neighbours 1 V at 1.74 Å, 1 Zn at 2.06 Å, 1 Mg at 2.14 Å, 1 Ba at 2.92 Å
O ×8 at 0.6168 0.5906 0.4491; neighbours 1 V at 1.74 Å, 2 Mg at 2.05–2.14 Å, 1 Ba at 2.95 Å
O ×8 at 0.1182 0.5924 0.8006; neighbours 1 V at 1.74 Å, 2 Zn at 2.05–2.16 Å, 1 Ba at 2.91 Å
Volume 161.7 Å³ per formula unit, formation energy −3383 kJ/mol

---

Li3Co2Si2O8
Space group C2 (No. 5), 30 atoms in the conventional cell
Cell: a = 7.368 Å, b = 7.115 Å, c = 6.632 Å, β = 93.23 °
Li ×4 at 0.1603 0.7377 0.9508; neighbours 4 O at 1.93–2.24 Å
Li ×2 at 0.0000 0.1315 0.0000; neighbours 4 O at 1.88–2.17 Å
Co ×2 at 0.0000 0.8074 0.5000; neighbours 4 O at 1.93–2.01 Å
Co ×2 at 0.0000 0.2024 0.5000; neighbours 4 O at 1.81–1.92 Å
Si ×4 at 0.1733 0.5069 0.2476; neighbours 4 O at 1.59–1.65 Å
O ×4 at 0.3170 0.5141 0.4481; neighbours 1 Si at 1.65 Å, 2 Co at 1.92–2.01 Å
O ×4 at 0.0365 0.6844 0.2464; neighbours 1 Si at 1.62 Å, 1 Co at 1.93 Å, 2 Li at 1.93–2.24 Å
O ×4 at 0.2818 0.5058 0.0466; neighbours 1 Si at 1.59 Å, 3 Li at 1.88–1.97 Å
O ×4 at 0.0648 0.3047 0.2645; neighbours 1 Si at 1.65 Å, 1 Co at 1.81 Å, 1 Li at 2.17 Å
Volume 173.6 Å³ per formula unit, formation energy −3319 kJ/mol